## Crystal structures (computed, ±0.03 eV/atom)

### MoO3
Space group P2_1/c (No. 14), 32 atoms in the conventional cell
Cell: a = 7.412 Å, b = 7.402 Å, c = 10.456 Å, β = 133.57 °
Mo ×4 at 0.5620 0.5284 0.2851; neighbours 6 O at 1.73–2.18 Å
Mo ×4 at 0.0158 0.5185 0.7912; neighbours 6 O at 1.74–2.18 Å
O ×4 at 0.7072 0.9645 0.4962; neighbours 2 Mo at 1.74–2.18 Å
O ×4 at 0.7146 0.5470 0.5052; neighbours 2 Mo at 1.73–2.18 Å
O ×4 at 0.2013 0.9588 0.2040; neighbours 2 Mo at 1.76–2.12 Å
O ×4 at 0.2111 0.5409 0.2066; neighbours 2 Mo at 1.75–2.12 Å
O ×4 at 0.0120 0.7443 0.2979; neighbours 2 Mo at 1.76–2.10 Å
O ×4 at 0.5207 0.7449 0.7198; neighbours 2 Mo at 1.76–2.10 Å
Volume 52.0 Å³ per formula unit, formation energy -1.949 eV/atom

---

### Mo3O8
Space group Cm (No. 8), 22 atoms in the conventional cell
Cell: a = 9.826 Å, b = 5.879 Å, c = 5.057 Å, β = 106.89 °
Mo ×2 at 0.5430 0.5000 0.5515; neighbours 6 O at 1.74–2.24 Å
Mo ×4 at 0.9758 0.2856 0.0107; neighbours 6 O at 1.73–2.21 Å, 1 Mo at 2.52 Å
O ×2 at 0.1182 0.5000 0.1857; neighbours 2 Mo at 1.90 Å
O ×2 at 0.8694 0.5000 0.7459; neighbours 2 Mo at 1.91 Å
O ×2 at 0.6035 0.5000 0.2347; neighbours 3 Mo at 1.86–2.20 Å
O ×2 at 0.3986 0.5000 0.7503; neighbours 3 Mo at 1.96–2.13 Å
O ×4 at 0.8900 0.7685 0.2577; neighbours 2 Mo at 1.73–2.24 Å
O ×4 at 0.1179 0.7637 0.7476; neighbours 2 Mo at 1.74–2.21 Å
Volume 139.8 Å³ per formula unit, formation energy -1.798 eV/atom

---

### Mo2O7
Space group P2_1/m (No. 11), 18 atoms in the conventional cell
Cell: a = 6.954 Å, b = 3.699 Å, c = 9.671 Å, β = 101.55 °
Mo ×2 at 0.2012 0.7500 0.9980; neighbours 6 O at 1.68–2.57 Å
Mo ×2 at 0.1503 0.2500 0.4175; neighbours 6 O at 1.68–2.47 Å
O ×2 at 0.2888 0.2500 0.6731; neighbours 1 Mo at 2.47 Å
O ×2 at 0.3765 0.7500 0.8997; neighbours 1 Mo at 1.69 Å
O ×2 at 0.1047 0.2500 0.9720; neighbours 3 Mo at 1.97–2.20 Å
O ×2 at 0.3225 0.7500 0.1670; neighbours 1 Mo at 1.68 Å
O ×2 at 0.1106 0.7500 0.4754; neighbours 3 Mo at 1.97–2.26 Å
O ×2 at 0.9838 0.7500 0.7501; neighbours 2 Mo at 1.70–2.57 Å
O ×2 at 0.3863 0.2500 0.4020; neighbours 1 Mo at 1.68 Å
Volume 121.9 Å³ per formula unit, formation energy -1.398 eV/atom

---

### Mo9O26
Space group P-1 (No. 2), 140 atoms in the conventional cell
Cell: a = 8.101 Å, b = 11.850 Å, c = 19.555 Å, α = 84.58 °, β = 89.97 °, γ = 70.14 °
Mo: neighbours 4 to 6 O at 1.66–2.41 Å
O: neighbours 1 to 3 Mo at 1.66–2.41 Å
Volume 439.2 Å³ per formula unit, formation energy -1.952 eV/atom

---

### MoO3
Space group Pnma (No. 62), 16 atoms in the conventional cell
Cell: a = 13.738 Å, b = 3.688 Å, c = 3.949 Å
Mo ×4 at 0.6019 0.2500 0.4136; neighbours 6 O at 1.67–2.31 Å
O ×4 at 0.7228 0.2500 0.4650; neighbours 1 Mo at 1.67 Å
O ×4 at 0.4359 0.2500 0.5009; neighbours 3 Mo at 1.95–2.31 Å
O ×4 at 0.5883 0.2500 0.9783; neighbours 2 Mo at 1.73–2.24 Å
Volume 50.0 Å³ per formula unit, formation energy -1.951 eV/atom

---

### Mo2O5
Space group Pbam (No. 55), 14 atoms in the conventional cell
Cell: a = 5.964 Å, b = 7.340 Å, c = 3.758 Å
Mo ×4 at 0.7706 0.3775 0.0000; neighbours 6 O at 1.85–2.06 Å
O ×4 at 0.7827 0.3702 0.5000; neighbours 2 Mo at 1.88 Å
O ×4 at 0.1126 0.3577 0.0000; neighbours 3 Mo at 1.97–2.06 Å
O ×2 at 0.5000 0.5000 0.0000; neighbours 2 Mo at 1.85 Å
Volume 82.2 Å³ per formula unit, formation energy -1.901 eV/atom